Relaxed crystal structures (computed, from a machine-learned potential, ±0.05 eV per atom)

H2O
Space group P6_3cm (No. 185), 36 atoms in the conventional cell
Cell: a = 7.723 Å, c = 7.282 Å
H ×6 at 0.3369 0.3369 0.6911
H ×6 at 0.4542 0.4542 0.5155
H ×12 at 0.7872 0.6698 0.4777
O ×6 at 0.3334 0.3334 0.5566
O ×6 at 0.6666 0.6666 0.4313
Volume 31.3 Å³ per formula unit, formation energy -3.35 eV per formula unit

---

Na5La2Sn2SiP5O24
Space group P1 (No. 1), 117 atoms in the conventional cell
Cell: a = 8.908 Å, b = 8.917 Å, c = 22.522 Å, α = 90.00 °, β = 89.31 °, γ = 60.74 °
Na: neighbours 5 to 8 O at 2.17–3.04 Å
La: neighbours 6 to 8 O at 2.23–3.40 Å
Si: neighbours 4 O at 1.59–1.66 Å
Sn: neighbours 6 O at 1.95–2.25 Å
P: neighbours 4 O at 1.49–1.60 Å
O: neighbours 0 to 1 P at 1.49–1.60 Å, 0 to 2 La at 2.23–3.40 Å, 0 to 3 Na at 2.17–3.04 Å, 0 to 1 Sn at 1.95–2.25 Å, 0 to 1 Si at 1.59–1.66 Å
Volume 520.2 Å³ per formula unit, formation energy -104.95 eV per formula unit